Relaxed crystal structures (computed, machine-learned potential, ±5 kJ/mol per atom)

CaNi5H
Space group Amm2 (No. 38), 14 atoms in the conventional cell
Cell: a = 3.940 Å, b = 5.025 Å, c = 8.511 Å
Ca ×2 at 0.5000 0.0000 0.9981; neighbours 2 H at 2.32 Å, 18 Ni at 2.86–3.19 Å
Ni ×2 at 0.5000 0.0000 0.3383; neighbours 9 Ni at 2.39–2.93 Å, 3 Ca at 2.86–2.90 Å
Ni ×2 at 0.5000 0.0000 0.6622; neighbours 9 Ni at 2.42–2.93 Å, 3 Ca at 2.86–2.87 Å
Ni ×2 at 0.0000 0.0000 0.4977; neighbours 8 Ni at 2.39–2.48 Å, 4 Ca at 3.19 Å
Ni ×4 at 0.0000 0.2443 0.7487; neighbours 1 H at 1.57 Å, 8 Ni at 2.43–2.57 Å, 4 Ca at 3.15–3.17 Å
H ×2 at 0.0000 0.0000 0.1423; neighbours 2 Ni at 1.57 Å, 2 Ca at 2.32 Å
Volume 84.2 Å³ per formula unit, formation energy -38 kJ/mol

CaNiH3
Space group Pm-3m (No. 221), 5 atoms in the conventional cell
Cell: a = 3.507 Å
Ca ×1 at 0.0000 0.0000 0.0000; neighbours 12 H at 2.48 Å
Ni ×1 at 0.5000 0.5000 0.5000; neighbours 6 H at 1.75 Å
H ×3 at 0.0000 0.5000 0.5000; neighbours 2 Ni at 1.75 Å, 4 Ca at 2.48 Å
Volume 43.2 Å³ per formula unit, formation energy -223 kJ/mol

Ca4Ni20H
Space group Cmm2 (No. 35), 50 atoms in the conventional cell
Cell: a = 9.780 Å, b = 17.206 Å, c = 3.925 Å
Ca ×4 at 0.2474 0.0000 0.9974; neighbours 1 H at 2.44 Å, 18 Ni at 2.85–3.18 Å
Ca ×4 at 0.5000 0.2464 0.9985; neighbours 18 Ni at 2.79–3.17 Å, 2 Ca at 3.93 Å
Ni ×8 at 0.2485 0.1665 0.9989; neighbours 9 Ni at 2.40–2.87 Å, 3 Ca at 2.82–2.87 Å
Ni ×4 at 0.5000 0.4084 0.0011; neighbours 1 H at 1.61 Å, 8 Ni at 2.39–2.75 Å, 3 Ca at 2.79–2.89 Å
Ni ×4 at 0.0000 0.4179 0.9988; neighbours 9 Ni at 2.42–2.86 Å, 3 Ca at 2.83–2.85 Å
Ni ×2 at 0.5000 0.5000 0.4935; neighbours 2 H at 1.66–2.27 Å, 8 Ni at 2.49–2.54 Å, 4 Ca at 3.11–3.13 Å
Ni ×4 at 0.2500 0.2500 0.4990; neighbours 8 Ni at 2.43–2.48 Å, 4 Ca at 3.13 Å
Ni ×8 at 0.3744 0.1244 0.4989; neighbours 8 Ni at 2.43–2.48 Å, 4 Ca at 3.12–3.16 Å
Ni ×8 at 0.8750 0.1275 0.4986; neighbours 8 Ni at 2.39–2.51 Å, 4 Ca at 3.17 Å
Ni ×2 at 0.5000 0.0000 0.4987; neighbours 8 Ni at 2.42–2.47 Å, 4 Ca at 3.15 Å
H ×2 at 0.5000 0.5000 0.9158; neighbours 4 Ni at 1.61–2.27 Å, 2 Ca at 2.44 Å
Volume 330.2 Å³ per formula unit, formation energy -162 kJ/mol

Ca2Ni10H
Space group Cmmm (No. 65), 26 atoms in the conventional cell
Cell: a = 4.891 Å, b = 8.720 Å, c = 7.799 Å
Ca ×2 at 0.0000 0.0000 0.0000; neighbours 2 H at 2.45 Å, 18 Ni at 2.74–3.20 Å, 2 Ca at 3.90 Å
Ca ×2 at 0.5000 0.5000 0.5000; neighbours 18 Ni at 2.80–3.16 Å, 2 Ca at 3.90 Å
Ni ×4 at 0.0000 0.3144 0.0000; neighbours 1 H at 1.62 Å, 8 Ni at 2.41–2.69 Å, 3 Ca at 2.74–2.93 Å
Ni ×4 at 0.5000 0.0000 0.2425; neighbours 1 H at 1.89 Å, 8 Ni at 2.43–2.50 Å, 4 Ca at 3.09–3.16 Å
Ni ×8 at 0.7500 0.2500 0.2562; neighbours 8 Ni at 2.40–2.50 Å, 4 Ca at 3.14–3.20 Å
Ni ×4 at 0.0000 0.3425 0.5000; neighbours 9 Ni at 2.40–2.93 Å, 3 Ca at 2.80–2.99 Å
H ×2 at 0.0000 0.5000 0.0000; neighbours 4 Ni at 1.62–1.89 Å, 2 Ca at 2.45 Å
Volume 166.3 Å³ per formula unit, formation energy -90 kJ/mol

Ca2Ni10H
Space group Amm2 (No. 38), 26 atoms in the conventional cell
Cell: a = 7.861 Å, b = 4.963 Å, c = 8.504 Å
Ca ×4 at 0.7561 0.5000 0.5005; neighbours 1 H at 2.34 Å, 18 Ni at 2.84–3.20 Å
Ni ×4 at 0.7513 0.5000 0.1640; neighbours 9 Ni at 2.40–2.88 Å, 3 Ca at 2.84–2.86 Å
Ni ×4 at 0.7516 0.5000 0.8349; neighbours 9 Ni at 2.41–2.88 Å, 3 Ca at 2.84 Å
Ni ×2 at 0.5000 0.5000 0.0016; neighbours 8 Ni at 2.41–2.47 Å, 4 Ca at 3.20 Å
Ni ×4 at 0.5000 0.7452 0.7507; neighbours 1 H at 1.57 Å, 8 Ni at 2.43–2.53 Å, 4 Ca at 3.17–3.19 Å
Ni ×2 at 0.0000 0.5000 0.0003; neighbours 8 Ni at 2.40–2.46 Å, 4 Ca at 3.14 Å
Ni ×4 at 0.0000 0.7501 0.7504; neighbours 8 Ni at 2.42–2.48 Å, 4 Ca at 3.12 Å
H ×2 at 0.5000 0.5000 0.3609; neighbours 2 Ni at 1.57 Å, 2 Ca at 2.34 Å
Volume 165.9 Å³ per formula unit, formation energy -74 kJ/mol

Ca2Ni10H
Space group Cm (No. 8), 26 atoms in the conventional cell
Cell: a = 8.513 Å, b = 4.975 Å, c = 7.877 Å, β = 90.58 °
Ca ×2 at 0.4936 0.5000 0.0105; neighbours 1 H at 2.18 Å, 18 Ni at 2.82–3.33 Å, 2 Ca at 3.84–4.03 Å
Ca ×2 at 0.5023 0.5000 0.4985; neighbours 18 Ni at 2.84–3.17 Å, 2 Ca at 3.84–4.03 Å
Ni ×2 at 0.8372 0.5000 0.9987; neighbours 1 H at 1.63 Å, 9 Ni at 2.39–2.91 Å, 3 Ca at 2.82–2.93 Å
Ni ×2 at 0.1601 0.5000 0.9988; neighbours 9 Ni at 2.41–2.91 Å, 3 Ca at 2.84–2.86 Å
Ni ×2 at 0.0017 0.5000 0.7440; neighbours 8 Ni at 2.41–2.48 Å, 4 Ca at 3.15–3.26 Å
Ni ×4 at 0.2532 0.7413 0.7436; neighbours 1 H at 1.60 Å, 8 Ni at 2.40–2.57 Å, 4 Ca at 3.12–3.33 Å
Ni ×2 at 0.8355 0.5000 0.4949; neighbours 9 Ni at 2.40–2.87 Å, 3 Ca at 2.84–2.86 Å
Ni ×2 at 0.1685 0.5000 0.4956; neighbours 9 Ni at 2.40–2.87 Å, 3 Ca at 2.84–2.86 Å
Ni ×2 at 0.9993 0.5000 0.2487; neighbours 8 Ni at 2.39–2.47 Å, 4 Ca at 3.12–3.17 Å
Ni ×4 at 0.2487 0.7500 0.2476; neighbours 8 Ni at 2.42–2.49 Å, 4 Ca at 3.08–3.17 Å
H ×2 at 0.7019 0.5000 0.8508; neighbours 3 Ni at 1.60–1.63 Å, 1 Ca at 2.18 Å
Volume 166.8 Å³ per formula unit, formation energy -82 kJ/mol

CaH16O10
Space group P1 (No. 1), 54 atoms in the conventional cell
Cell: a = 5.572 Å, b = 7.313 Å, c = 10.855 Å, α = 89.38 °, β = 89.35 °, γ = 86.10 °
Ca ×1 at 0.9677 0.0965 0.7346; neighbours 6 O at 2.26–2.44 Å
Ca ×1 at 0.0363 0.9558 0.2539; neighbours 8 O at 2.38–2.67 Å
H ×1 at 0.2512 0.6066 0.6478; neighbours 1 O at 1.00 Å
H ×1 at 0.0040 0.7218 0.6134; neighbours 1 O at 0.98 Å
H ×1 at 0.9294 0.4418 0.6046; neighbours 1 O at 0.98 Å
H ×1 at 0.6702 0.4338 0.6541; neighbours 1 O at 1.01 Å
H ×1 at 0.6698 0.7909 0.6749; neighbours 1 O at 0.97 Å
H ×1 at 0.4643 0.0243 0.6197; neighbours 1 O at 0.98 Å
H ×1 at 0.3181 0.1208 0.5144; neighbours 1 O at 0.97 Å
H ×1 at 0.8590 0.6648 0.0912; neighbours 1 O at 0.98 Å
H ×1 at 0.0501 0.5769 0.1776; neighbours 1 O at 0.99 Å
H ×1 at 0.1978 0.3216 0.1280; neighbours 1 O at 1.02 Å
H ×1 at 0.9235 0.2836 0.1390; neighbours 1 O at 0.96 Å
H ×1 at 0.3376 0.7077 0.1004; neighbours 1 O at 0.99 Å
H ×1 at 0.2738 0.8706 0.0044; neighbours 1 O at 1.00 Å
H ×1 at 0.5569 0.9523 0.1224; neighbours 1 O at 0.98 Å
H ×1 at 0.7092 0.0678 0.0396; neighbours 1 O at 0.97 Å
H ×1 at 0.8219 0.2729 0.4545; neighbours 1 O at 0.98 Å
H ×1 at 0.0416 0.3087 0.3760; neighbours 1 O at 0.96 Å
H ×1 at 0.3495 0.6176 0.3282; neighbours 1 O at 0.98 Å
H ×1 at 0.2205 0.6894 0.4493; neighbours 1 O at 0.99 Å
H ×1 at 0.5181 0.0358 0.3598; neighbours 1 O at 0.98 Å
H ×1 at 0.4432 0.2242 0.3001; neighbours 1 O at 0.98 Å
H ×1 at 0.6276 0.7810 0.3879; neighbours 1 O at 0.97 Å
H ×1 at 0.7489 0.8775 0.4974; neighbours 1 O at 1.02 Å
H ×1 at 0.0775 0.2785 0.9578; neighbours 1 O at 0.98 Å
H ×1 at 0.9753 0.4513 0.8873; neighbours 1 O at 0.98 Å
H ×1 at 0.9914 0.7707 0.8957; neighbours 1 O at 0.99 Å
H ×1 at 0.7354 0.6858 0.8817; neighbours 1 O at 0.97 Å
H ×1 at 0.4739 0.0565 0.8646; neighbours 1 O at 0.99 Å
H ×1 at 0.5711 0.2546 0.8666; neighbours 1 O at 0.98 Å
H ×1 at 0.3142 0.8162 0.8123; neighbours 1 O at 0.97 Å
H ×1 at 0.6436 0.5004 0.2212; neighbours 1 O at 0.98 Å
H ×1 at 0.3301 0.4670 0.8557; neighbours 1 O at 0.97 Å
O ×1 at 0.1156 0.6187 0.5881; neighbours 2 H at 0.98–1.00 Å
O ×1 at 0.8050 0.3535 0.6159; neighbours 2 H at 0.98–1.01 Å, 1 Ca at 2.40 Å
O ×1 at 0.7555 0.8892 0.6373; neighbours 1 H at 0.97 Å, 1 Ca at 2.26 Å
O ×1 at 0.3090 0.0905 0.6015; neighbours 2 H at 0.97 Å, 1 Ca at 2.37 Å
O ×1 at 0.8861 0.6366 0.1786; neighbours 2 H at 0.98 Å, 1 Ca at 2.67 Å
O ×1 at 0.0774 0.2236 0.1172; neighbours 2 H at 0.96–1.02 Å, 1 Ca at 2.47 Å
O ×1 at 0.3042 0.8424 0.0935; neighbours 2 H at 0.99 Å, 1 Ca at 2.40 Å
O ×1 at 0.7010 0.0220 0.1237; neighbours 2 H at 0.97 Å, 1 Ca at 2.38 Å
O ×1 at 0.8972 0.2438 0.3748; neighbours 2 H at 0.96–0.98 Å, 1 Ca at 2.56 Å
O ×1 at 0.2811 0.7291 0.3684; neighbours 2 H at 0.98 Å, 1 Ca at 2.42 Å
O ×1 at 0.3776 0.1193 0.3419; neighbours 2 H at 0.98 Å, 1 Ca at 2.52 Å
O ×1 at 0.7415 0.8720 0.4033; neighbours 2 H at 0.97–1.02 Å, 1 Ca at 2.40 Å
O ×1 at 0.0638 0.3321 0.8749; neighbours 2 H at 0.98 Å, 1 Ca at 2.40 Å
O ×1 at 0.8848 0.6772 0.9264; neighbours 2 H at 0.97–0.99 Å
O ×1 at 0.6204 0.1241 0.8732; neighbours 2 H at 0.98 Å, 1 Ca at 2.44 Å
O ×1 at 0.2224 0.9127 0.8564; neighbours 1 H at 0.97 Å, 1 Ca at 2.31 Å
O ×1 at 0.4993 0.5875 0.7242; neighbours 1 O at 1.48 Å
O ×1 at 0.3412 0.4872 0.1368; neighbours 1 O at 1.47 Å
O ×1 at 0.4917 0.4490 0.2458; neighbours 1 H at 0.98 Å, 1 O at 1.47 Å
O ×1 at 0.4951 0.5018 0.8483; neighbours 1 H at 0.97 Å, 1 O at 1.48 Å
Volume 220.6 Å³ per formula unit, formation energy -3150 kJ/mol

Ca3H2O6
Space group C2/m (No. 12), 22 atoms in the conventional cell
Cell: a = 12.023 Å, b = 3.624 Å, c = 6.359 Å, β = 113.04 °
Ca ×2 at 0.5000 0.5000 0.5000; neighbours 10 O at 2.36–2.83 Å
Ca ×4 at 0.6728 0.0000 0.1497; neighbours 8 O at 2.27–2.99 Å
H ×4 at 0.7430 0.5000 0.4201; neighbours 1 O at 0.97 Å
O ×4 at 0.5460 0.0000 0.7743; neighbours 1 O at 1.51 Å, 4 Ca at 2.27–2.85 Å
O ×4 at 0.6557 0.5000 0.3608; neighbours 1 H at 0.97 Å, 4 Ca at 2.31–2.99 Å
O ×4 at 0.6745 0.0000 0.7873; neighbours 1 O at 1.51 Å, 5 Ca at 2.31–2.83 Å
Volume 127.5 Å³ per formula unit, formation energy -2164 kJ/mol

---

Crystal structures of Ca2Mn7H12Si10O35 (±10 kcal/mol)

A) P-1, 719.2 Å³ per formula unit, energy above the lowest 4.6 kcal/mol
   Ca: 7 O at 2.30–2.76 Å
   Mn: 5 to 6 O at 2.05–2.34 Å
   Si: 4 O at 1.58–1.66 Å
   H: 1 O at 0.96–0.98 Å
   O: 0 to 2 H at 0.96–0.98 Å, 0 to 3 Mn at 2.05–2.34 Å, 0 to 1 Ca at 2.30–2.76 Å, 0 to 2 Si at 1.58–1.66 Å
B) P1, 716.6 Å³ per formula unit, energy above the lowest 0.0 kcal/mol
   Ca: 7 O at 2.29–2.77 Å
   Mn: 5 to 6 O at 2.05–2.38 Å
   Si: 4 O at 1.58–1.67 Å
   H: 1 O at 0.96–0.98 Å
   O: 0 to 2 Si at 1.58–1.67 Å, 0 to 3 Mn at 2.05–2.38 Å, 0 to 2 H at 0.96–0.98 Å, 0 to 1 Ca at 2.29–2.77 Å